CH6N2O2 polymorphs (computed, machine-learned potential, ±1.7 kcal/mol)

A) Pbca, 89.9 Å³ per formula unit, relative energy 0.1 kcal/mol; a = 6.362 Å, b = 6.656 Å, c = 16.977 Å
   H: 1 N at 1.01–1.04 Å
   C: 2 O at 1.27 Å, 1 N at 1.36 Å
   N: 2 to 4 H at 1.01–1.04 Å, 0 to 1 C at 1.36 Å
   O: 1 C at 1.27 Å
B) Ibam, 85.8 Å³ per formula unit, relative energy 0.0 kcal/mol; a = 9.285 Å, b = 9.771 Å, c = 7.569 Å
   H: 1 N at 1.01–1.04 Å
   C: 2 O at 1.27 Å, 1 N at 1.35 Å
   N: 2 to 4 H at 1.01–1.04 Å, 0 to 1 C at 1.35 Å
   O: 1 C at 1.27 Å

---

CH6N2O3 polymorphs (±7 meV/atom)

1) Pnma, 104.0 Å³ per formula unit, relative energy 164 meV/atom; a = 10.574 Å, b = 6.508 Å, c = 6.046 Å
   H: 0 to 1 C at 1.09 Å, 0 to 1 N at 1.02 Å
   C: 3 H at 1.09 Å, 1 N at 1.48 Å
   N: 0 to 3 H at 1.02 Å, 0 to 1 C at 1.48 Å, 0 to 3 O at 1.25 Å
   O: 1 N at 1.25 Å
2) Pbcn, 102.6 Å³ per formula unit, relative energy 0 meV/atom; a = 4.745 Å, b = 12.903 Å, c = 6.707 Å
   H: 0 to 1 N at 1.01 Å, 0 to 1 O at 1.00 Å
   C: 1 O at 1.26 Å, 2 N at 1.34 Å
   N: 2 H at 1.01 Å, 1 C at 1.34 Å
   O: 0 to 1 H at 1.00 Å, 0 to 1 O at 1.45 Å, 0 to 1 C at 1.26 Å

---

CH6N2S2 polymorphs (±1.7 kcal/mol)

1) Pca2_1, 119.6 Å³ per formula unit, energy above the lowest 0.0 kcal/mol
   H: 1 N at 1.01–1.03 Å
   C: 1 N at 1.33 Å, 2 S at 1.72 Å
   S: 1 C at 1.72 Å
   N: 2 to 4 H at 1.01–1.03 Å, 0 to 1 C at 1.33 Å

2) Cc, 123.4 Å³ per formula unit, energy above the lowest 1.4 kcal/mol
   H: 1 N at 1.01–1.03 Å
   C: 1 N at 1.33 Å, 2 S at 1.70–1.72 Å
   S: 1 C at 1.70–1.72 Å
   N: 2 to 4 H at 1.01–1.03 Å, 0 to 1 C at 1.33 Å

---

CH6NO3P polymorphs (±8 kJ/mol)

A) Pbca, 102.3 Å³ per formula unit, energy above the lowest 41.1 kJ/mol; a = 8.943 Å, b = 9.186 Å, c = 9.965 Å
   P: 3 O at 1.50–1.57 Å, 1 C at 1.81 Å
   H: 0 to 1 N at 1.03 Å, 0 to 1 C at 1.09 Å, 0 to 1 O at 1.00 Å
   C: 2 H at 1.09 Å, 1 N at 1.49 Å, 1 P at 1.81 Å
   N: 3 H at 1.03 Å, 1 C at 1.49 Å
   O: 1 P at 1.50–1.57 Å, 0 to 1 H at 1.00 Å
B) P2_1/c, 108.5 Å³ per formula unit, energy above the lowest 0.0 kJ/mol; a = 7.154 Å, b = 15.071 Å, c = 13.311 Å, β = 114.9 °
   P: 4 O at 1.47–1.62 Å
   H: 0 to 1 C at 1.08 Å, 0 to 1 N at 1.03 Å
   C: 3 H at 1.08 Å, 1 N at 1.48 Å
   N: 3 H at 1.03 Å, 1 C at 1.48 Å
   O: 1 to 2 P at 1.47–1.62 Å